LiBiS2 polymorphs (computed, ±3 kJ/mol)

1) R-3m, 83.1 Å³ per formula unit, relative energy 0.0 kJ/mol; a = 3.921 Å, c = 18.724 Å
   Li (0.667, 0.333, 0.833): 6 S at 2.69 Å
   Bi (0.000, 0.000, 0.000): 6 S at 2.81 Å
   S (0.333, 0.667, 0.911): 3 Li at 2.69 Å, 3 Bi at 2.81 Å
2) P4mm, 86.5 Å³ per formula unit, relative energy 14.1 kJ/mol; a = 3.935 Å, c = 5.585 Å
   Li (0.000, 0.000, 0.006): 6 S at 2.64–2.95 Å
   Bi (0.500, 0.500, 0.536): 6 S at 2.48–3.11 Å
   S (0.500, 0.500, 0.980): 2 Bi at 2.48–3.11 Å, 4 Li at 2.79 Å
   S (0.000, 0.000, 0.478): 2 Li at 2.64–2.95 Å, 4 Bi at 2.80 Å
3) I4_1/amd, 83.8 Å³ per formula unit, relative energy 2.2 kJ/mol; a = 5.512 Å, c = 11.030 Å; origin choice 2
   Li (0.000, 0.250, 0.875): 6 S at 2.71–2.76 Å
   Bi (0.500, 0.250, 0.125): 6 S at 2.76–2.80 Å
   S (0.000, 0.750, 0.371): 3 Li at 2.71–2.76 Å, 3 Bi at 2.76–2.80 Å

---

LiBiSi3O8 polymorphs (±2 kcal/mol)

1) P1, 166.0 Å³ per formula unit, relative energy 6.8 kcal/mol
   Li: 4 O at 1.90–2.36 Å
   Si: 4 O at 1.56–1.65 Å
   Bi: 5 to 6 O at 2.10–2.79 Å
   O: 1 to 2 Si at 1.56–1.65 Å, 0 to 1 Li at 1.90–2.36 Å, 0 to 1 Bi at 2.10–2.79 Å
2) Cc, 169.0 Å³ per formula unit, relative energy 1.2 kcal/mol
   Li: 4 O at 1.77–2.10 Å
   Si: 4 O at 1.55–1.67 Å
   Bi: 5 O at 2.08–2.89 Å
   O: 1 to 2 Si at 1.55–1.67 Å, 0 to 1 Li at 1.77–2.10 Å, 0 to 2 Bi at 2.08–2.89 Å
3) C2/c, 169.4 Å³ per formula unit, relative energy 0.0 kcal/mol
   Li: 4 O at 1.84–2.00 Å
   Si: 4 O at 1.56–1.65 Å
   Bi: 6 O at 2.14–2.83 Å
   O: 1 to 2 Si at 1.56–1.65 Å, 0 to 1 Li at 1.84–2.00 Å, 0 to 1 Bi at 2.14–2.83 Å

---

LiBiSiO4 polymorphs (±7 meV/atom)

a) R3, 94.3 Å³ per formula unit, relative energy 70 meV/atom
   Li: 4 O at 1.88–2.04 Å
   Si: 4 O at 1.62–1.65 Å
   Bi: 5 O at 2.11–2.74 Å
   O: 1 Si at 1.62–1.65 Å, 1 Li at 1.88–2.04 Å, 1 to 2 Bi at 2.11–2.74 Å

b) Pna2_1, 89.6 Å³ per formula unit, relative energy 75 meV/atom
   Li: 4 O at 1.94–1.98 Å
   Si: 4 O at 1.60–1.66 Å
   Bi: 5 O at 2.11–2.90 Å
   O: 1 Si at 1.60–1.66 Å, 1 Li at 1.94–1.98 Å, 1 to 2 Bi at 2.11–2.90 Å

c) Pna2_1, 87.1 Å³ per formula unit, relative energy 0 meV/atom
   Li: 4 O at 1.89–2.12 Å
   Si: 4 O at 1.60–1.66 Å
   Bi: 6 to 7 O at 2.12–2.92 Å
   O: 1 Si at 1.60–1.66 Å, 0 to 2 Li at 1.89–2.12 Å, 1 to 3 Bi at 2.12–2.92 Å

---

LiC12 polymorphs (±8 kJ/mol)

1) P6/mmm, 111.4 Å³ per formula unit, relative energy 2.9 kJ/mol
   Li: 12 C at 2.35 Å
   C: 3 C at 1.42 Å, 1 Li at 2.35 Å

2) Cmcm, 110.3 Å³ per formula unit, relative energy 0.0 kJ/mol
   Li: 12 C at 2.35 Å
   C: 3 C at 1.42 Å, 1 Li at 2.35 Å
   C: 3 C at 1.42 Å, 1 Li at 2.35 Å
   C: 3 C at 1.42 Å, 1 Li at 2.35 Å
   C: 3 C at 1.42 Å, 1 Li at 2.35 Å

---

LiCa2Nb3O10 polymorphs (±10 kJ/mol)

A) P2_1, 199.8 Å³ per formula unit, energy above the lowest 0.0 kJ/mol; a = 5.456 Å, b = 5.456 Å, c = 26.852 Å, β = 90.4 °
   Li: 5 O at 1.93–2.36 Å
   Ca: 9 to 11 O at 2.35–3.12 Å
   Nb: 6 O at 1.75–2.38 Å
   O: 1 to 2 Nb at 1.75–2.38 Å, 0 to 2 Li at 1.93–2.36 Å, 0 to 4 Ca at 2.35–3.12 Å

B) P2_1/c, 207.1 Å³ per formula unit, energy above the lowest 0.0 kJ/mol; a = 5.431 Å, b = 5.451 Å, c = 27.991 Å, β = 90.3 °
   Li: 4 O at 1.95–2.02 Å
   Ca: 10 O at 2.37–3.13 Å
   Nb: 6 O at 1.77–2.37 Å
   O: 1 to 2 Nb at 1.77–2.37 Å, 0 to 2 Li at 1.95–2.02 Å, 0 to 4 Ca at 2.37–3.13 Å

---

LiCa2Pb polymorphs (±0.6 kcal/mol)

a) Fm-3m, 112.0 Å³ per formula unit, energy above the lowest 0.0 kcal/mol
   Li: 8 Ca at 3.31 Å
   Ca: 4 Pb at 3.31 Å, 4 Li at 3.31 Å, 6 Ca at 3.83 Å
   Pb: 8 Ca at 3.31 Å

b) P4/mmm, 114.8 Å³ per formula unit, energy above the lowest 3.2 kcal/mol
   Li: 8 Ca at 3.35 Å
   Ca: 4 Pb at 3.35 Å, 4 Li at 3.35 Å, 6 Ca at 3.76–4.07 Å
   Pb: 8 Ca at 3.35 Å